XOs4B4, X = La, Ce, Pr, Nd and Eu, space group P4_2/n (No. 86) (calculated, from a machine-learned potential, ±0.05 eV per atom)

compound,a (Å),c (Å),X–B distance (Å),energy of formation (eV per formula unit)
LaOs4B4,7.597,3.991,2.93,-3.00
CeOs4B4,7.548,3.992,2.90,-3.40
PrOs4B4,7.545,3.996,2.91,-3.14
NdOs4B4,7.533,3.997,2.90,-3.12
EuOs4B4,7.511,4.006,2.90,-2.07


EP3O9, E = La, Ce, Pr, Nd, Sm, Eu and Gd, space group C222_1 (No. 20) (±3 kJ/mol per atom)

compound  a (Å)  b (Å)   c (Å)  formation energy (kJ/mol)
LaP3O9    8.625  11.267  7.365  −3576
CeP3O9    8.570  11.195  7.315  −3568
PrP3O9    8.538  11.158  7.290  −3554
NdP3O9    8.509  11.125  7.261  −3557
SmP3O9    8.461  11.058  7.213  −3556
EuP3O9    8.441  11.028  7.194  −3468
GdP3O9    8.416  11.006  7.167  −3558


XP5, X = Gd, Dy, Ho, Tm and Lu, space group P2_1/m (No. 11) (±5 kJ/mol per atom)

- GdP5: a 4.905 Å, b 9.420 Å, c 5.355 Å, β 102.5 °, X–P distance 2.94 Å, formation energy from the elements -365 kJ/mol
- DyP5: a 4.883 Å, b 9.370 Å, c 5.324 Å, β 102.4 °, X–P distance 2.91 Å, formation energy from the elements -372 kJ/mol
- HoP5: a 4.879 Å, b 9.345 Å, c 5.311 Å, β 102.4 °, X–P distance 2.90 Å, formation energy from the elements -370 kJ/mol
- TmP5: a 4.866 Å, b 9.305 Å, c 5.288 Å, β 102.4 °, X–P distance 2.88 Å, formation energy from the elements -364 kJ/mol
- LuP5: a 4.859 Å, b 9.259 Å, c 5.261 Å, β 102.4 °, X–P distance 2.86 Å, formation energy from the elements -350 kJ/mol


ZPO4, Z = La, Ce, Pr, Sm and Tb, space group I4_1/amd (No. 141) (±3 kJ/mol per atom)

| compound | a (Å) | c (Å) | energy of formation (kJ/mol) |
| --- | --- | --- | --- |
| LaPO4 | 7.195 | 6.296 | -1947 |
| CePO4 | 7.134 | 6.247 | -1946 |
| PrPO4 | 7.103 | 6.208 | -1937 |
| SmPO4 | 7.010 | 6.120 | -1943 |
| TbPO4 | 6.917 | 6.050 | -1960 |


APS, A = La, Ce, Pr, Nd, Sm, Gd, Tb, Dy, Ho, Er and Tm, space group Pnma (No. 62) (±0.03 eV per atom)

- LaPS: a 5.672 Å, b 5.583 Å, c 17.183 Å, A–S distance 2.86 Å, formation energy -5.63 eV per formula unit
- CePS: a 5.586 Å, b 5.507 Å, c 16.990 Å, A–S distance 2.83 Å, formation energy -5.58 eV per formula unit
- PrPS: a 5.551 Å, b 5.479 Å, c 16.887 Å, A–S distance 2.81 Å, formation energy -5.50 eV per formula unit
- NdPS: a 5.514 Å, b 5.447 Å, c 16.809 Å, A–S distance 2.79 Å, formation energy -5.50 eV per formula unit
- SmPS: a 5.452 Å, b 5.394 Å, c 16.698 Å, A–S distance 2.77 Å, formation energy -5.44 eV per formula unit
- GdPS: a 5.390 Å, b 5.344 Å, c 16.640 Å, A–S distance 2.74 Å, formation energy -5.43 eV per formula unit
- TbPS: a 5.353 Å, b 5.310 Å, c 16.550 Å, A–S distance 2.73 Å, formation energy -5.44 eV per formula unit
- DyPS: a 5.328 Å, b 5.289 Å, c 16.508 Å, A–S distance 2.72 Å, formation energy -5.44 eV per formula unit
- HoPS: a 5.304 Å, b 5.268 Å, c 16.458 Å, A–S distance 2.71 Å, formation energy -5.44 eV per formula unit
- ErPS: a 5.280 Å, b 5.248 Å, c 16.409 Å, A–S distance 2.70 Å, formation energy -5.44 eV per formula unit
- TmPS: a 5.255 Å, b 5.226 Å, c 16.384 Å, A–S distance 2.69 Å, formation energy -5.33 eV per formula unit


Pa3L, L = Zn, Cd and Hg, space group Pm-3m (No. 221) (±0.07 eV/atom)

| compound | a (Å) | L–Pa distance (Å) | formation energy (eV/atom) |
| --- | --- | --- | --- |
| Pa3Zn | 4.507 | 3.19 | -0.005 |
| Pa3Cd | 4.612 | 3.26 | 0.078 |
| Pa3Hg | 4.598 | 3.25 | -0.036 |